# Relaxed crystal structures (calculated, ±5 kJ/mol per atom)

### KCu3SnSe4
Space group P-43m (No. 215), 9 atoms in the conventional cell
Cell: a = 6.234 Å
K ×1 at 0.0000 0.0000 0.0000; neighbours 4 Se at 2.94 Å
Cu ×3 at 0.5000 0.0000 0.5000; neighbours 4 Se at 2.63 Å
Sn ×1 at 0.5000 0.5000 0.5000; neighbours 4 Se at 2.46 Å
Se ×4 at 0.7279 0.7279 0.7279; neighbours 1 Sn at 2.46 Å, 3 Cu at 2.63 Å, 1 K at 2.94 Å
Volume 242.2 Å³ per formula unit, formation energy −310 kJ/mol
Same arrangement of atoms: RbCu3GeSe4, Cu3NiHgSe4, CaCu3ScSe4, MgCoCu3Se4

### YBiW2O8
Space group P2/c (No. 13), 24 atoms in the conventional cell
Cell: a = 5.316 Å, b = 5.525 Å, c = 11.029 Å, β = 111.72 °
Y ×2 at 0.0000 0.7424 0.2500; neighbours 8 O at 2.28–2.51 Å
Bi ×2 at 0.5000 0.2938 0.2500; neighbours 8 O at 2.29–2.82 Å
W ×4 at 0.7497 0.1827 0.0004; neighbours 6 O at 1.86–2.19 Å
O ×4 at 0.2531 0.4087 0.3756; neighbours 1 W at 1.86 Å, 1 Bi at 2.32 Å, 1 Y at 2.40 Å
O ×4 at 0.8979 0.9369 0.8860; neighbours 2 W at 1.94–2.19 Å, 1 Bi at 2.45 Å, 1 Y at 2.51 Å
O ×4 at 0.7590 0.6051 0.3689; neighbours 1 W at 1.88 Å, 1 Y at 2.28 Å, 1 Bi at 2.29 Å
O ×4 at 0.3820 0.9174 0.3938; neighbours 2 W at 1.95–2.15 Å, 1 Y at 2.28 Å, 1 Bi at 2.82 Å
Volume 150.5 Å³ per formula unit, formation energy −2691 kJ/mol

### Al2O3
Space group P1 (No. 1), 100 atoms in the conventional cell
Cell: a = 9.793 Å, b = 10.261 Å, c = 10.364 Å, α = 89.23 °, β = 89.22 °, γ = 86.20 °
Al: neighbours 4 to 6 O at 1.66–2.33 Å
O: neighbours 2 to 5 Al at 1.66–2.33 Å
Volume 52.0 Å³ per formula unit, formation energy −1579 kJ/mol

### Ba3MgTiWO9
Space group P6_3mc (No. 186), 30 atoms in the conventional cell
Cell: a = 5.766 Å, c = 14.099 Å
Ba ×2 at 0.3333 0.6667 0.0924; neighbours 12 O at 2.84–2.97 Å
Ba ×2 at 0.6667 0.3333 0.9006; neighbours 12 O at 2.85–3.06 Å
Ba ×2 at 0.0000 0.0000 0.2550; neighbours 12 O at 2.84–2.95 Å
Mg ×2 at 0.0000 0.0000 0.9973; neighbours 6 O at 2.05–2.13 Å
Ti ×2 at 0.3333 0.6667 0.8561; neighbours 6 O at 1.83–2.16 Å, 1 W at 2.84 Å
W ×2 at 0.6667 0.3333 0.1548; neighbours 6 O at 1.87–1.97 Å, 1 Ti at 2.84 Å
O ×6 at 0.9663 0.4831 0.2460; neighbours 1 W at 1.97 Å, 1 Ti at 2.16 Å, 4 Ba at 2.84–2.89 Å
O ×6 at 0.3461 0.1731 0.0858; neighbours 1 W at 1.87 Å, 1 Mg at 2.13 Å, 4 Ba at 2.89–3.06 Å
O ×6 at 0.6584 0.8292 0.9161; neighbours 1 Ti at 1.83 Å, 1 Mg at 2.05 Å, 4 Ba at 2.84–2.97 Å
Volume 203.0 Å³ per formula unit, formation energy −4585 kJ/mol
Same arrangement of atoms: Ba3CaTiWO9, Ba3ZnTiWO9

### CaNiO2
Space group P2_1/m (No. 11), 16 atoms in the conventional cell
Cell: a = 7.854 Å, b = 3.092 Å, c = 8.742 Å, β = 98.47 °
Ca ×2 at 0.1564 0.7500 0.9147; neighbours 6 O at 2.25–2.38 Å
Ca ×2 at 0.6608 0.7500 0.4440; neighbours 5 O at 2.23–2.37 Å
Ni ×2 at 0.2187 0.2500 0.2274; neighbours 5 O at 2.03–2.13 Å
Ni ×2 at 0.5072 0.7500 0.1453; neighbours 6 O at 2.06–2.34 Å
O ×2 at 0.6403 0.2500 0.6414; neighbours 3 Ni at 2.13–2.34 Å, 3 Ca at 2.34–2.37 Å
O ×2 at 0.3402 0.7500 0.7396; neighbours 2 Ni at 2.12 Å, 3 Ca at 2.23–2.25 Å
O ×2 at 0.0564 0.7500 0.1592; neighbours 2 Ni at 2.04 Å, 3 Ca at 2.30–2.38 Å
O ×2 at 0.3548 0.2500 0.0467; neighbours 4 Ni at 2.03–2.13 Å, 2 Ca at 2.37 Å
Volume 52.5 Å³ per formula unit, formation energy −798 kJ/mol

### Na2Li4AlTi3P6O24
Space group P1 (No. 1), 40 atoms in the conventional cell
Cell: a = 8.277 Å, b = 8.297 Å, c = 8.873 Å, α = 117.59 °, β = 90.13 °, γ = 119.30 °
Na ×1 at 0.8722 0.9220 0.0534; neighbours 6 O at 2.30–2.84 Å
Na ×1 at 0.4858 0.0458 0.4828; neighbours 8 O at 2.25–3.03 Å
Li ×1 at 0.1556 0.5652 0.3340; neighbours 4 O at 1.95–2.11 Å
Li ×1 at 0.8700 0.4458 0.6630; neighbours 4 O at 1.91–2.02 Å
Li ×1 at 0.2563 0.1921 0.8564; neighbours 4 O at 1.99–2.09 Å
Li ×1 at 0.5882 0.8022 0.6300; neighbours 4 O at 1.96–2.04 Å
Ti ×1 at 0.3636 0.7080 0.0632; neighbours 6 O at 1.97–2.12 Å
Ti ×1 at 0.1573 0.2992 0.4534; neighbours 6 O at 1.94–2.15 Å
Ti ×1 at 0.6592 0.3026 0.9395; neighbours 6 O at 1.93–2.12 Å
Al ×1 at 0.8568 0.6949 0.5380; neighbours 6 O at 1.86–1.95 Å
P ×1 at 0.7505 0.2232 0.2675; neighbours 4 O at 1.50–1.56 Å
P ×1 at 0.0349 0.7811 0.2479; neighbours 4 O at 1.51–1.55 Å
P ×1 at 0.4618 0.4972 0.2514; neighbours 4 O at 1.52–1.55 Å
P ×1 at 0.5616 0.5129 0.7462; neighbours 4 O at 1.52–1.54 Å
P ×1 at 0.9657 0.1950 0.7440; neighbours 4 O at 1.53 Å
P ×1 at 0.2576 0.7955 0.7421; neighbours 4 O at 1.52–1.55 Å
O ×1 at 0.8888 0.5956 0.0628; neighbours 1 P at 1.54 Å, 1 Ti at 1.93 Å, 1 Na at 2.82 Å
O ×1 at 0.4868 0.3886 0.0688; neighbours 1 P at 1.52 Å, 1 Li at 1.99 Å, 1 Ti at 2.03 Å
O ×1 at 0.6998 0.2202 0.1029; neighbours 1 P at 1.50 Å, 1 Ti at 1.96 Å
O ×1 at 0.9620 0.2800 0.2968; neighbours 1 P at 1.56 Å, 1 Li at 1.96 Å, 1 Ti at 2.03 Å, 1 Na at 2.44 Å
O ×1 at 0.6173 0.0011 0.2428; neighbours 1 P at 1.51 Å, 1 Ti at 2.06 Å, 2 Na at 2.35–2.84 Å
O ×1 at 0.7436 0.3934 0.4364; neighbours 1 P at 1.54 Å, 1 Al at 1.89 Å, 1 Li at 2.02 Å, 1 Na at 2.85 Å
O ×1 at 0.0118 0.9697 0.3077; neighbours 1 P at 1.51 Å, 1 Ti at 2.02 Å, 1 Na at 2.30 Å
O ×1 at 0.2373 0.8419 0.2340; neighbours 1 P at 1.52 Å, 1 Ti at 2.05 Å, 1 Na at 2.25 Å
O ×1 at 0.3855 0.6350 0.2513; neighbours 1 P at 1.55 Å, 1 Li at 1.95 Å, 1 Ti at 2.06 Å, 1 Na at 2.70 Å
O ×1 at 0.3622 0.3451 0.6074; neighbours 1 P at 1.53 Å, 1 Ti at 1.94 Å, 1 Na at 2.90 Å
O ×1 at 0.7039 0.6834 0.7047; neighbours 1 P at 1.54 Å, 1 Al at 1.95 Å, 1 Li at 1.96 Å, 1 Na at 2.65 Å
O ×1 at 0.9819 0.2792 0.6191; neighbours 1 P at 1.54 Å, 1 Li at 1.92 Å, 1 Ti at 2.07 Å
O ×1 at 0.0042 0.7028 0.3798; neighbours 1 P at 1.55 Å, 1 Al at 1.86 Å, 1 Li at 2.00 Å
O ×1 at 0.3103 0.3208 0.2791; neighbours 1 P at 1.52 Å, 1 Ti at 2.02 Å
O ×1 at 0.6516 0.6582 0.4052; neighbours 1 P at 1.54 Å, 1 Al at 1.88 Å, 1 Li at 2.02 Å
O ×1 at 0.6450 0.3831 0.7477; neighbours 1 P at 1.54 Å, 1 Li at 1.93 Å, 1 Ti at 2.12 Å, 1 Na at 2.32 Å
O ×1 at 0.7625 0.1211 0.7685; neighbours 1 P at 1.54 Å, 1 Li at 1.96 Å, 1 Ti at 2.11 Å, 1 Na at 3.03 Å
O ×1 at 0.9881 0.0011 0.6711; neighbours 1 P at 1.54 Å, 1 Al at 1.88 Å, 1 Li at 2.07 Å
O ×1 at 0.2947 0.6460 0.5807; neighbours 1 P at 1.55 Å, 2 Li at 2.04–2.11 Å, 1 Ti at 2.15 Å
O ×1 at 0.3872 0.0255 0.7746; neighbours 1 P at 1.54 Å, 1 Li at 2.04 Å, 1 Ti at 2.07 Å, 1 Na at 2.77 Å
O ×1 at 0.0462 0.7263 0.6988; neighbours 1 P at 1.53 Å, 1 Li at 1.91 Å, 1 Al at 1.95 Å
O ×1 at 0.3035 0.7847 0.9015; neighbours 1 P at 1.52 Å, 1 Ti at 1.97 Å
O ×1 at 0.5454 0.6402 0.9279; neighbours 1 P at 1.52 Å, 1 Ti at 2.06 Å, 1 Na at 2.33 Å
O ×1 at 0.1322 0.3737 0.9175; neighbours 1 P at 1.53 Å, 1 Li at 2.09 Å, 1 Ti at 2.12 Å
Volume 449.8 Å³ per formula unit, formation energy −10790 kJ/mol

### LuP3O9
Space group Cc (No. 9), 52 atoms in the conventional cell
Cell: a = 13.965 Å, b = 6.646 Å, c = 9.918 Å, β = 127.68 °
Lu ×4 at 0.6282 0.2328 0.3560; neighbours 6 O at 2.18–2.21 Å
P ×4 at 0.3706 0.9212 0.0820; neighbours 4 O at 1.48–1.59 Å
P ×4 at 0.4779 0.5865 0.0223; neighbours 4 O at 1.48–1.59 Å
P ×4 at 0.7786 0.8942 0.6908; neighbours 4 O at 1.48–1.58 Å
O ×4 at 0.5264 0.4877 0.1866; neighbours 1 P at 1.48 Å, 1 Lu at 2.19 Å
O ×4 at 0.8788 0.2489 0.9781; neighbours 2 P at 1.59 Å
O ×4 at 0.8050 0.6814 0.6498; neighbours 2 P at 1.58 Å
O ×4 at 0.3995 0.5746 0.3774; neighbours 2 P at 1.58 Å
O ×4 at 0.7856 0.5739 0.9568; neighbours 1 P at 1.48 Å, 1 Lu at 2.19 Å
O ×4 at 0.0648 0.1783 0.0013; neighbours 1 P at 1.48 Å, 1 Lu at 2.18 Å
O ×4 at 0.4933 0.9879 0.2292; neighbours 1 P at 1.49 Å, 1 Lu at 2.21 Å
O ×4 at 0.7668 0.0477 0.5728; neighbours 1 P at 1.48 Å, 1 Lu at 2.19 Å
O ×4 at 0.6749 0.8726 0.6949; neighbours 1 P at 1.48 Å, 1 Lu at 2.18 Å
Volume 182.1 Å³ per formula unit, formation energy −3562 kJ/mol

### Ge3N4
Space group P31c (No. 159), 28 atoms in the conventional cell
Cell: a = 8.187 Å, c = 5.919 Å
Ge ×6 at 0.1678 0.2533 0.0238; neighbours 4 N at 1.82–1.84 Å
Ge ×6 at 0.4889 0.5713 0.7268; neighbours 4 N at 1.83 Å
N ×6 at 0.6800 0.9970 0.7703; neighbours 3 Ge at 1.82–1.84 Å
N ×6 at 0.6124 0.6566 0.9989; neighbours 3 Ge at 1.83 Å
N ×2 at 0.0000 0.0000 0.0249; neighbours 3 Ge at 1.83 Å
N ×2 at 0.6667 0.3333 0.1657; neighbours 3 Ge at 1.83 Å
Volume 85.9 Å³ per formula unit, formation energy −113 kJ/mol
Same arrangement of atoms: Ti3N4, C3N4, Cr3N4, Si3N4